Relaxed crystal structures (computed, machine-learned potential, ±1.5 kcal/mol per atom)

### UPtGe
Space group Imm2 (No. 44), 12 atoms in the conventional cell
Cell: a = 4.339 Å, b = 7.101 Å, c = 7.511 Å
U ×2 at 0.0000 0.0000 0.5393
U ×2 at 0.5000 0.0000 0.9703
Ge ×4 at 0.0000 0.7818 0.1637
Pt ×4 at 0.0000 0.2927 0.8340
Volume 57.9 Å³ per formula unit, formation energy -57 kcal/mol

---

### NaMgN
Space group P6_3mc (No. 186), 6 atoms in the conventional cell
Cell: a = 3.524 Å, c = 8.642 Å
Na ×2 at 0.6667 0.3333 0.7538
Mg ×2 at 0.0000 0.0000 0.5303
N ×2 at 0.3333 0.6667 0.5606
Volume 46.5 Å³ per formula unit, formation energy -20 kcal/mol

---

### Ca5Au2N4
Space group P4/ncc (No. 130), 44 atoms in the conventional cell, origin choice 2
Cell: a = 7.931 Å, c = 13.091 Å
Ca ×4 at 0.7500 0.7500 0.3678
Ca ×16 at 0.1348 0.5763 0.4144
Au ×8 at 0.0916 0.9084 0.2500
N ×16 at 0.6367 0.0515 0.4043
Volume 205.9 Å³ per formula unit, formation energy -170 kcal/mol
Same arrangement of atoms: Ag2Ca5N4, Li2Ca5N4